## Relaxed crystal structures (calculated, from a machine-learned potential, ±1.2 kcal/mol per atom)

### RbYbO2
Space group R-3m (No. 166), 12 atoms in the conventional cell
Cell: a = 3.416 Å, c = 19.305 Å
Rb ×3 at 0.0000 0.0000 0.0000
Yb ×3 at 0.6667 0.3333 0.8333
O ×6 at 0.3333 0.6667 0.8914
Volume 65.0 Å³ per formula unit, formation energy -266 kcal/mol
Same arrangement of atoms: TlTmO2, NaAlO2, KLuO2, CsLuS2

### Co3NiSb12
Space group R-3 (No. 148), 48 atoms in the conventional cell
Cell: a = 12.784 Å, c = 7.815 Å
Co ×9 at 0.1667 0.3333 0.8333
Ni ×3 at 0.6667 0.3333 0.8333
Sb ×18 at 0.0581 0.4498 0.7836
Sb ×18 at 0.8274 0.9938 0.3286
Volume 368.7 Å³ per formula unit, formation energy -78 kcal/mol

### Sm2SnS5
Space group Pbam (No. 55), 16 atoms in the conventional cell
Cell: a = 7.714 Å, b = 11.244 Å, c = 3.846 Å
Sm ×4 at 0.0417 0.1722 0.0000
Sn ×2 at 0.0000 0.5000 0.5000
S ×4 at 0.1757 0.4115 0.0000
S ×4 at 0.3320 0.1961 0.5000
S ×2 at 0.0000 0.0000 0.5000
Volume 166.8 Å³ per formula unit, formation energy -315 kcal/mol

### Bi2O5
Space group Pm (No. 6), 14 atoms in the conventional cell
Cell: a = 4.072 Å, b = 3.911 Å, c = 13.340 Å, β = 94.43 °
Bi ×1 at 0.0662 0.5000 0.8574
Bi ×1 at 0.5120 0.5000 0.6439
Bi ×1 at 0.4813 0.5000 0.3600
Bi ×1 at 0.9448 0.5000 0.1430
O ×1 at 0.5692 0.5000 0.8113
O ×1 at 0.0411 0.5000 0.6918
O ×1 at 0.9821 0.5000 0.3068
O ×1 at 0.4460 0.5000 0.1966
O ×1 at 0.8055 0.0000 0.1239
O ×1 at 0.6221 0.0000 0.3700
O ×1 at 0.6495 0.0000 0.6398
O ×1 at 0.2968 0.5000 0.4992
O ×1 at 0.1670 0.5000 0.0091
O ×1 at 0.1762 0.0000 0.8472
Volume 105.9 Å³ per formula unit, formation energy -87 kcal/mol